Crystal structures (computed, machine-learned potential, ±0.03 eV per atom)

K3NbS4O16
Space group Pnma (No. 62), 96 atoms in the conventional cell
Cell: a = 7.789 Å, b = 12.477 Å, c = 14.543 Å
K ×4 at 0.8660 0.2500 0.4292; neighbours 11 O at 2.72–3.48 Å
K ×8 at 0.6034 0.9883 0.2293; neighbours 8 O at 2.61–3.45 Å
Nb ×4 at 0.1482 0.7500 0.0108; neighbours 8 O at 2.04–2.14 Å
S ×4 at 0.5735 0.2500 0.6596; neighbours 4 O at 1.43–1.54 Å
S ×8 at 0.7290 0.0437 0.9745; neighbours 4 O at 1.43–1.53 Å
S ×4 at 0.8762 0.2500 0.1815; neighbours 4 O at 1.44–1.53 Å
O ×8 at 0.6650 0.5124 0.0529; neighbours 1 S at 1.43 Å, 2 K at 2.61–3.48 Å
O ×8 at 0.8799 0.3464 0.2358; neighbours 1 S at 1.44 Å, 3 K at 2.75–3.06 Å
O ×8 at 0.8700 0.8472 0.2026; neighbours 1 S at 1.43 Å, 2 K at 2.72–2.75 Å
O ×8 at 0.7292 0.5169 0.8906; neighbours 1 S at 1.44 Å, 3 K at 2.71–3.14 Å
O ×4 at 0.5138 0.2500 0.3921; neighbours 1 S at 1.52 Å, 1 Nb at 2.14 Å, 1 K at 2.80 Å
O ×8 at 0.9072 0.4094 0.9951; neighbours 1 S at 1.53 Å, 1 Nb at 2.04 Å
O ×4 at 0.7785 0.7500 0.6172; neighbours 1 S at 1.53 Å, 1 Nb at 2.12 Å, 1 K at 2.85 Å
O ×8 at 0.3601 0.6518 0.0390; neighbours 1 S at 1.53 Å, 1 Nb at 2.10 Å, 1 K at 2.93 Å
O ×4 at 0.3765 0.2500 0.6513; neighbours 1 S at 1.54 Å, 1 Nb at 2.05 Å, 2 K at 3.45 Å
O ×4 at 0.8890 0.7500 0.0571; neighbours 1 S at 1.52 Å, 1 Nb at 2.13 Å, 1 K at 2.72 Å
Volume 353.3 Å³ per formula unit, formation energy -47.64 eV per formula unit

K4Nb2Se11O
Space group Pbca (No. 61), 144 atoms in the conventional cell
Cell: a = 13.775 Å, b = 18.386 Å, c = 15.833 Å
K ×8 at 0.2382 0.1930 0.9027; neighbours 9 Se at 3.25–3.73 Å
K ×8 at 0.9744 0.5981 0.3703; neighbours 1 O at 2.64 Å, 9 Se at 3.19–4.13 Å
K ×8 at 0.7484 0.4559 0.6768; neighbours 1 O at 2.58 Å, 6 Se at 3.16–3.51 Å
K ×8 at 0.0928 0.3758 0.0832; neighbours 11 Se at 3.38–4.00 Å
Nb ×8 at 0.1029 0.6767 0.1713; neighbours 1 O at 1.74 Å, 6 Se at 2.58–3.02 Å
Nb ×8 at 0.0747 0.6275 0.6226; neighbours 7 Se at 2.36–2.89 Å
Se ×8 at 0.7747 0.2174 0.8058; neighbours 1 Se at 2.38 Å, 2 Nb at 2.60–2.89 Å, 2 K at 3.37–3.51 Å
Se ×8 at 0.7773 0.4767 0.9828; neighbours 2 Se at 2.36–2.42 Å, 4 K at 3.33–4.13 Å
Se ×8 at 0.0841 0.1729 0.3536; neighbours 1 Se at 2.51 Å, 1 Nb at 2.61 Å, 4 K at 3.31–3.89 Å
Se ×8 at 0.6701 0.6469 0.0155; neighbours 1 Se at 2.37 Å, 1 Nb at 2.58 Å, 4 K at 3.37–3.65 Å
Se ×8 at 0.7747 0.8164 0.8924; neighbours 1 Se at 2.38 Å, 1 Nb at 2.58 Å, 3 K at 3.19–4.00 Å
Se ×8 at 0.2047 0.9743 0.1445; neighbours 1 Se at 2.42 Å, 1 Nb at 2.61 Å, 3 K at 3.16–3.47 Å
Se ×8 at 0.4041 0.1048 0.7820; neighbours 1 Nb at 2.58 Å, 1 Se at 2.77 Å, 3 K at 3.38–3.51 Å
Se ×8 at 0.4492 0.2353 0.5167; neighbours 1 Se at 2.37 Å, 2 Nb at 2.62–3.02 Å, 3 K at 3.58–3.67 Å
Se ×8 at 0.9282 0.0643 0.4309; neighbours 1 Se at 2.36 Å, 1 Nb at 2.66 Å, 2 K at 3.49 Å
Se ×8 at 0.0661 0.4396 0.4109; neighbours 1 Nb at 2.36 Å, 4 K at 3.24–3.58 Å
Se ×8 at 0.4846 0.7211 0.7733; neighbours 2 Se at 2.51–2.77 Å, 2 Nb at 2.64–2.69 Å, 3 K at 3.66–4.03 Å
O ×8 at 0.6167 0.8722 0.7355; neighbours 1 Nb at 1.74 Å, 2 K at 2.58–2.64 Å
Volume 501.2 Å³ per formula unit, formation energy -18.83 eV per formula unit

KNbSi2O7
Space group P4bm (No. 100), 44 atoms in the conventional cell
Cell: a = 8.740 Å, c = 8.089 Å
K ×4 at 0.6781 0.1781 0.9923; neighbours 12 O at 2.84–3.22 Å
Nb ×2 at 0.0000 0.0000 0.7202; neighbours 6 O at 1.77–2.24 Å
Nb ×2 at 0.0000 0.0000 0.2161; neighbours 6 O at 1.77–2.31 Å
Si ×4 at 0.6238 0.8762 0.6952; neighbours 4 O at 1.60–1.64 Å
Si ×4 at 0.3765 0.1235 0.3011; neighbours 4 O at 1.59–1.64 Å
O ×8 at 0.9237 0.2110 0.7645; neighbours 1 Si at 1.60 Å, 1 Nb at 1.99 Å, 2 K at 2.84–3.05 Å
O ×8 at 0.4231 0.2884 0.2314; neighbours 1 Si at 1.60 Å, 1 Nb at 1.97 Å, 2 K at 2.90–3.10 Å
O ×4 at 0.1184 0.6184 0.4981; neighbours 2 Si at 1.59 Å
O ×2 at 0.5000 0.0000 0.7681; neighbours 2 Si at 1.64 Å, 2 K at 2.85 Å
O ×2 at 0.5000 0.0000 0.2281; neighbours 2 Si at 1.64 Å, 2 K at 2.91 Å
O ×2 at 0.0000 0.0000 0.5017; neighbours 2 Nb at 1.77–2.31 Å
O ×2 at 0.0000 0.0000 0.9976; neighbours 2 Nb at 1.77–2.24 Å, 4 K at 3.22 Å
Volume 154.5 Å³ per formula unit, formation energy -33.13 eV per formula unit

K4Nb2Si8O23
Space group P-1 (No. 2), 185 atoms in the conventional cell
Cell: a = 7.696 Å, b = 10.878 Å, c = 32.173 Å, α = 93.21 °, β = 94.66 °, γ = 103.53 °
K: neighbours 8 to 11 O at 2.68–3.54 Å
Nb: neighbours 6 O at 1.76–2.21 Å
Si: neighbours 4 O at 1.57–1.64 Å
O: neighbours 0 to 2 Si at 1.57–1.64 Å, 0 to 1 Nb at 1.76–2.21 Å, 1 to 3 K at 2.68–3.54 Å
Volume 520.5 Å³ per formula unit, formation energy -111.43 eV per formula unit

K3Nb3Si2O13
Space group Cm (No. 8), 84 atoms in the conventional cell
Cell: a = 9.035 Å, b = 15.656 Å, c = 7.939 Å, β = 90.03 °
K ×4 at 0.2973 0.7030 0.4993; neighbours 13 O at 2.89–3.32 Å
K ×2 at 0.9049 0.5000 0.4965; neighbours 13 O at 2.90–3.33 Å
K ×4 at 0.8040 0.8037 0.9995; neighbours 15 O at 2.68–3.28 Å
K ×2 at 0.8916 0.5000 0.9953; neighbours 15 O at 2.66–3.30 Å
Nb ×4 at 0.6196 0.6194 0.2275; neighbours 6 O at 1.81–2.17 Å
Nb ×2 at 0.7611 0.0000 0.7754; neighbours 6 O at 1.81–2.17 Å
Nb ×2 at 0.2653 0.5000 0.2767; neighbours 6 O at 1.79–2.21 Å
Nb ×4 at 0.6171 0.6176 0.7263; neighbours 6 O at 1.79–2.21 Å
Si ×4 at 0.5004 0.8335 0.2090; neighbours 4 O at 1.60–1.64 Å
Si ×4 at 0.4997 0.8333 0.7946; neighbours 4 O at 1.60–1.65 Å
O ×2 at 0.2735 0.5000 0.5024; neighbours 2 Nb at 1.79–2.17 Å, 3 K at 3.18–3.33 Å
O ×4 at 0.1132 0.8864 0.5006; neighbours 2 Nb at 1.79–2.17 Å, 3 K at 3.18–3.32 Å
O ×4 at 0.0648 0.7567 0.2717; neighbours 1 Si at 1.61 Å, 1 Nb at 2.03 Å, 4 K at 2.89–3.28 Å
O ×4 at 0.8333 0.6533 0.2724; neighbours 1 Si at 1.61 Å, 1 Nb at 2.03 Å, 4 K at 2.90–3.30 Å
O ×4 at 0.1040 0.5894 0.2704; neighbours 1 Si at 1.60 Å, 1 Nb at 2.02 Å, 4 K at 2.90–3.27 Å
O ×4 at 0.5637 0.7431 0.7331; neighbours 1 Si at 1.60 Å, 1 Nb at 2.02 Å, 4 K at 2.94–3.24 Å
O ×4 at 0.1025 0.5895 0.7312; neighbours 1 Si at 1.60 Å, 1 Nb at 2.03 Å, 4 K at 2.94–3.26 Å
O ×4 at 0.8320 0.6539 0.7336; neighbours 1 Si at 1.60 Å, 1 Nb at 2.02 Å, 4 K at 2.93–3.23 Å
O ×4 at 0.9106 0.9111 0.7671; neighbours 2 Nb at 1.94 Å, 2 K at 2.68–2.96 Å
O ×4 at 0.0001 0.6665 0.0019; neighbours 2 Si at 1.64 Å, 3 K at 2.78 Å
O ×4 at 0.6342 0.6343 0.0024; neighbours 2 Nb at 1.81–2.21 Å, 3 K at 3.06–3.14 Å
O ×2 at 0.2315 0.5000 0.0006; neighbours 2 Nb at 1.81–2.21 Å, 3 K at 3.07–3.14 Å
O ×4 at 0.9116 0.9111 0.2356; neighbours 2 Nb at 1.94 Å, 2 K at 2.70–2.94 Å
O ×2 at 0.1772 0.0000 0.7659; neighbours 2 Nb at 1.94 Å, 2 K at 2.66–2.97 Å
O ×2 at 0.6786 0.5000 0.2349; neighbours 2 Nb at 1.94 Å, 2 K at 2.71–2.91 Å
Volume 280.7 Å³ per formula unit, formation energy -60.73 eV per formula unit

K2SmNb5O15
Space group P2_1 (No. 4), 46 atoms in the conventional cell
Cell: a = 3.909 Å, b = 12.639 Å, c = 12.468 Å, β = 90.06 °
K ×2 at 0.0141 0.6671 0.5754; neighbours 13 O at 2.78–3.52 Å
K ×2 at 0.0096 0.3168 0.9107; neighbours 12 O at 2.78–3.38 Å
Sm ×2 at 0.0021 0.9863 0.7449; neighbours 12 O at 2.42–3.09 Å
Nb ×2 at 0.5510 0.4959 0.7439; neighbours 6 O at 1.81–2.11 Å
Nb ×2 at 0.4766 0.2039 0.6815; neighbours 6 O at 1.86–2.11 Å
Nb ×2 at 0.4990 0.7808 0.8265; neighbours 6 O at 1.82–2.21 Å
Nb ×2 at 0.5273 0.0707 0.9649; neighbours 6 O at 1.85–2.09 Å
Nb ×2 at 0.5095 0.9152 0.5342; neighbours 6 O at 1.86–2.19 Å
O ×2 at 0.9972 0.1944 0.6693; neighbours 2 Nb at 1.88–2.04 Å, 1 Sm at 2.79 Å, 2 K at 3.07–3.38 Å
O ×2 at 0.9984 0.8131 0.8278; neighbours 2 Nb at 1.99 Å, 1 Sm at 2.42 Å, 1 K at 3.26 Å
O ×2 at 0.0023 0.0753 0.9419; neighbours 2 Nb at 1.88–2.07 Å, 1 Sm at 2.70 Å, 1 K at 3.08 Å
O ×2 at 0.0012 0.9293 0.5581; neighbours 2 Nb at 1.95–2.02 Å, 1 Sm at 2.44 Å, 2 K at 3.32–3.44 Å
O ×2 at 0.5016 0.2168 0.0361; neighbours 2 Nb at 1.89–2.05 Å, 2 K at 2.78–2.83 Å
O ×2 at 0.5041 0.7843 0.4667; neighbours 2 Nb at 1.86–2.11 Å, 2 K at 2.78–2.83 Å
O ×2 at 0.0120 0.5074 0.7481; neighbours 2 Nb at 1.81–2.11 Å, 2 K at 2.95–3.15 Å
O ×2 at 0.5044 0.0569 0.6348; neighbours 2 Nb at 1.95–2.19 Å, 2 Sm at 2.54–2.56 Å, 1 K at 3.52 Å
O ×2 at 0.4985 0.9508 0.8665; neighbours 2 Nb at 1.95–2.21 Å, 2 Sm at 2.50–2.53 Å
O ×2 at 0.4945 0.1576 0.8230; neighbours 2 Nb at 1.86–2.09 Å, 2 K at 2.97–3.05 Å, 2 Sm at 3.06–3.09 Å
O ×2 at 0.4959 0.8627 0.6843; neighbours 2 Nb at 1.99–2.05 Å, 2 Sm at 2.60–2.63 Å, 2 K at 3.39–3.47 Å
O ×2 at 0.5086 0.3491 0.7443; neighbours 2 Nb at 1.86–2.00 Å, 2 K at 2.88 Å
O ×2 at 0.5006 0.6597 0.7476; neighbours 2 Nb at 1.82–2.08 Å, 2 K at 2.87–2.94 Å
O ×2 at 0.5004 0.9973 0.0932; neighbours 2 Nb at 1.85–2.04 Å, 2 K at 2.98–3.03 Å
O ×2 at 0.4947 0.0079 0.4129; neighbours 2 Nb at 1.91–1.97 Å, 2 K at 2.78–2.83 Å
Volume 308.0 Å³ per formula unit, formation energy -67.95 eV per formula unit

KSr2Nb5O15
Space group Cm (No. 8), 92 atoms in the conventional cell
Cell: a = 17.960 Å, b = 17.552 Å, c = 3.934 Å, β = 90.20 °
K ×2 at 0.8292 0.0000 0.9817; neighbours 15 O at 2.80–3.51 Å
K ×2 at 0.1719 0.0000 0.9874; neighbours 13 O at 2.78–3.36 Å
Sr ×4 at 0.2524 0.2480 0.9895; neighbours 12 O at 2.56–2.92 Å
Sr ×4 at 0.5385 0.1739 0.9853; neighbours 11 O at 2.57–3.31 Å
Nb ×4 at 0.6108 0.6755 0.4911; neighbours 6 O at 1.85–2.24 Å
Nb ×4 at 0.4008 0.3113 0.4721; neighbours 6 O at 1.86–2.25 Å
Nb ×4 at 0.3244 0.8962 0.4743; neighbours 6 O at 1.84–2.20 Å
Nb ×4 at 0.6875 0.1074 0.4809; neighbours 6 O at 1.85–2.10 Å
Nb ×2 at 0.9910 0.0000 0.4560; neighbours 6 O at 1.80–2.14 Å
Nb ×2 at 0.5063 0.0000 0.4542; neighbours 6 O at 1.83–2.11 Å
O ×2 at 0.7132 0.0000 0.5056; neighbours 2 Nb at 1.94 Å, 2 K at 2.80–2.94 Å
O ×2 at 0.2853 0.0000 0.5086; neighbours 2 Nb at 1.96 Å, 2 K at 2.78–2.89 Å
O ×4 at 0.4979 0.2709 0.4982; neighbours 2 Nb at 1.88–2.24 Å, 2 Sr at 2.66–2.74 Å
O ×4 at 0.5730 0.9167 0.4974; neighbours 2 Nb at 1.90–2.10 Å, 2 Sr at 2.57–2.64 Å
O ×4 at 0.4243 0.0819 0.5009; neighbours 2 Nb at 1.84–2.07 Å, 2 Sr at 3.23–3.31 Å
O ×4 at 0.5732 0.4229 0.5075; neighbours 2 Nb at 1.86–2.01 Å, 2 K at 2.92–3.03 Å
O ×4 at 0.9173 0.0804 0.5087; neighbours 2 Nb at 1.93–1.95 Å, 2 K at 2.82–2.96 Å
O ×4 at 0.6049 0.6921 0.0021; neighbours 2 Nb at 1.95–2.03 Å, 2 Sr at 2.64–2.82 Å
O ×4 at 0.3878 0.3092 0.0021; neighbours 2 Nb at 1.86–2.10 Å, 1 Sr at 2.66 Å, 1 K at 3.51 Å
O ×4 at 0.3095 0.8882 0.0035; neighbours 2 Nb at 1.88–2.10 Å, 1 Sr at 2.60 Å, 1 K at 3.16 Å
O ×4 at 0.6781 0.1132 0.9997; neighbours 2 Nb at 1.90–2.05 Å, 2 Sr at 2.72–2.78 Å, 1 K at 3.36 Å
O ×4 at 0.6431 0.7874 0.5077; neighbours 2 Nb at 2.01–2.05 Å, 4 Sr at 2.75–2.92 Å
O ×4 at 0.3423 0.2157 0.5077; neighbours 2 Nb at 1.99 Å, 2 Sr at 2.56–2.66 Å
O ×4 at 0.2099 0.8525 0.5020; neighbours 2 Nb at 1.85–2.20 Å, 2 Sr at 2.71–2.79 Å, 2 K at 3.29–3.36 Å
O ×4 at 0.7826 0.1475 0.5003; neighbours 2 Nb at 1.85–2.25 Å, 2 Sr at 2.72–2.77 Å, 2 K at 3.31–3.40 Å
O ×2 at 0.9933 0.0000 0.9997; neighbours 2 Nb at 1.80–2.14 Å, 2 K at 2.95–3.21 Å
O ×2 at 0.5001 0.0000 0.9908; neighbours 2 Nb at 1.83–2.11 Å, 2 Sr at 3.13 Å
Volume 310.0 Å³ per formula unit, formation energy -69.33 eV per formula unit

K2TaNbO6
Space group Fm-3m (No. 225), 40 atoms in the conventional cell
Cell: a = 7.952 Å
K ×8 at 0.2500 0.7500 0.7500; neighbours 12 O at 2.81 Å
Ta ×4 at 0.5000 0.0000 0.0000; neighbours 6 O at 1.99 Å
Nb ×4 at 0.0000 0.0000 0.0000; neighbours 6 O at 1.99 Å
O ×24 at 0.2499 0.0000 0.0000; neighbours 1 Nb at 1.99 Å, 1 Ta at 1.99 Å, 4 K at 2.81 Å
Volume 125.7 Å³ per formula unit, formation energy -28.38 eV per formula unit
Same arrangement of atoms: K2CuBiCl6, K2PrAuCl6, K2AgPrCl6, Sr2DySbO6

---

Crystal structure

K4Ta3NbO12
Space group R-3m (No. 166), 60 atoms in the conventional cell
Cell: a = 5.623 Å, c = 27.549 Å
K ×6 at 0.0000 0.0000 0.3751; neighbours 12 O at 2.81 Å
K ×6 at 0.6667 0.3333 0.4585; neighbours 12 O at 2.81 Å
Ta ×6 at 0.6667 0.3333 0.5834; neighbours 6 O at 1.99 Å
Ta ×3 at 0.3333 0.6667 0.6667; neighbours 6 O at 1.99 Å
Nb ×3 at 0.0000 0.0000 0.5000; neighbours 6 O at 1.99 Å
O ×18 at 0.0001 0.5001 0.6250; neighbours 2 Ta at 1.99 Å, 4 K at 2.81 Å
O ×18 at 0.6668 0.8334 0.4583; neighbours 1 Nb at 1.99 Å, 1 Ta at 1.99 Å, 4 K at 2.81 Å
Volume 251.5 Å³ per formula unit, formation energy -57.70 eV per formula unit